## Sr2NdMn2O7 polymorphs (computed, ±8 kJ/mol)

A) I4/mmm, 145.2 Å³ per formula unit, relative energy 0.0 kJ/mol; a = 3.825 Å, c = 19.857 Å
   Sr: 9 O at 2.46–2.71 Å
   Nd: 12 O at 2.61–2.70 Å
   Mn: 6 O at 1.91–1.93 Å
   O: 1 to 2 Mn at 1.91–1.93 Å, 0 to 5 Sr at 2.46–2.71 Å, 0 to 4 Nd at 2.61–2.70 Å
B) I4mm, 145.3 Å³ per formula unit, relative energy 10.0 kJ/mol; a = 3.824 Å, c = 19.871 Å
   Sr: 9 to 12 O at 2.42–2.86 Å
   Nd: 9 O at 2.26–2.72 Å
   Mn: 6 O at 1.87–2.09 Å
   O: 1 to 2 Mn at 1.87–2.09 Å, 1 to 4 Sr at 2.42–2.86 Å, 0 to 4 Nd at 2.26–2.72 Å